## Polymorphs of La2GeI2 (computed, ±7 meV/atom)

A) R-3m, 184.1 Å³ per formula unit, energy above the lowest 0 meV/atom; a = 4.443 Å, c = 32.299 Å
   La (0.000, 0.000, 0.615): 3 Ge at 3.07 Å, 3 I at 3.28 Å
   Ge (0.667, 0.333, 0.333): 6 La at 3.07 Å
   I (0.333, 0.667, 0.449): 3 La at 3.28 Å
B) P-3m1, 184.7 Å³ per formula unit, energy above the lowest 1 meV/atom; a = 4.443 Å, c = 10.806 Å
   La (0.667, 0.333, 0.655): 3 Ge at 3.07 Å, 3 I at 3.28 Å
   Ge (0.000, 0.000, 0.500): 6 La at 3.07 Å
   I (0.333, 0.667, 0.845): 3 La at 3.28 Å

## Polymorphs of La2GeS5 (±5 kJ/mol)

A) P2_1/c, 186.5 Å³ per formula unit, relative energy 0.0 kJ/mol
   La: 9 S at 2.89–3.32 Å
   La: 8 S at 2.83–3.14 Å
   Ge: 4 S at 2.18–2.25 Å
   S: 1 Ge at 2.25 Å, 4 La at 3.01–3.21 Å
   S: 1 Ge at 2.21 Å, 3 La at 2.96–3.16 Å
   S: 1 Ge at 2.19 Å, 3 La at 3.07–3.32 Å
   S: 4 La at 2.83–2.97 Å
   S: 1 Ge at 2.18 Å, 3 La at 2.91–2.97 Å
B) P2_1/c, 190.4 Å³ per formula unit, relative energy 129.1 kJ/mol
   La: 9 S at 2.78–3.90 Å
   La: 8 S at 2.81–3.40 Å
   Ge: 4 S at 2.14–2.43 Å
   S: 5 La at 2.81–3.28 Å
   S: 2 Ge at 2.33–2.43 Å, 2 La at 3.09–3.40 Å
   S: 1 Ge at 2.19 Å, 3 La at 2.83–3.11 Å
   S: 1 Ge at 2.14 Å, 3 La at 2.86–3.90 Å
   S: 4 La at 2.78–3.17 Å

## Polymorphs of La2Hf2O7 (±7 meV/atom)

1) Fd-3m, 154.9 Å³ per formula unit, relative energy 0 meV/atom
   La: 8 O at 2.33–2.63 Å
   Hf: 6 O at 2.09 Å
   O: 2 to 4 La at 2.33–2.63 Å, 0 to 2 Hf at 2.09 Å
2) Fd-3m, 148.9 Å³ per formula unit, relative energy 484 meV/atom
   La: 6 O at 2.36 Å
   Hf: 8 O at 2.23–2.30 Å
   O: 2 to 4 Hf at 2.23–2.30 Å, 0 to 2 La at 2.36 Å
3) P2_1, 154.9 Å³ per formula unit, relative energy 44 meV/atom
   La: 7 to 10 O at 2.35–3.40 Å
   Hf: 6 O at 1.96–2.26 Å
   O: 1 to 2 Hf at 1.96–2.26 Å, 2 to 3 La at 2.35–3.40 Å